## Relaxed crystal structures (computed, machine-learned potential, ±0.03 eV per atom)

### SrSnO3
Space group I4/mcm (No. 140), 20 atoms in the conventional cell
Cell: a = 5.635 Å, c = 8.173 Å
Sr ×4 at 0.5000 0.0000 0.2500
Sn ×4 at 0.5000 0.5000 0.0000
O ×8 at 0.3017 0.8017 0.0000
O ×4 at 0.5000 0.5000 0.2500
Volume 64.9 Å³ per formula unit, formation energy -13.01 eV per formula unit
Same arrangement of atoms: SrRhO3, Cr3AsN, BaPbO3, SrRuO3

### SrSnO3
Space group Pm-3m (No. 221), 5 atoms in the conventional cell
Cell: a = 4.032 Å
Sr ×1 at 0.0000 0.0000 0.0000
Sn ×1 at 0.5000 0.5000 0.5000
O ×3 at 0.0000 0.5000 0.5000
Volume 65.5 Å³ per formula unit, formation energy -12.87 eV per formula unit
Same arrangement of atoms: TlGeO3, EuSnO3, BaTaO3, RbCaH3

### SrSnO3
Space group Imma (No. 74), 20 atoms in the conventional cell
Cell: a = 5.677 Å, b = 7.993 Å, c = 5.726 Å
Sr ×4 at 0.5000 0.7500 0.0067
Sn ×4 at 0.5000 0.5000 0.5000
O ×8 at 0.2500 0.0393 0.7500
O ×4 at 0.5000 0.2500 0.4280
Volume 65.0 Å³ per formula unit, formation energy -13.02 eV per formula unit

### SrSnO3
Space group R-3 (No. 148), 30 atoms in the conventional cell
Cell: a = 5.576 Å, c = 16.077 Å
Sr ×6 at 0.3333 0.6667 0.3005
Sn ×6 at 0.6667 0.3333 0.1756
O ×18 at 0.3189 0.2642 0.2395
Volume 72.1 Å³ per formula unit, formation energy -12.68 eV per formula unit
Same arrangement of atoms: CdGeO3, CdCoO3, KCaCl3, CdSnO3

### SrZrTiSnO6
Space group F-43m (No. 216), 40 atoms in the conventional cell
Cell: a = 8.012 Å
Sr ×4 at 0.0000 0.0000 0.0000
Zr ×4 at 0.7500 0.2500 0.7500
Ti ×4 at 0.2500 0.7500 0.2500
Sn ×4 at 0.0000 0.5000 0.0000
O ×24 at 0.9924 0.2500 0.2500
Volume 128.6 Å³ per formula unit, formation energy -30.10 eV per formula unit
Same arrangement of atoms: CaSnNbVO6, BaMnInWO6, SrCaEuSbO6, SrCaYBiO6

### TlSr2YSn2O7
Space group Pmm2 (No. 25), 13 atoms in the conventional cell
Cell: a = 4.150 Å, b = 11.849 Å, c = 4.230 Å
Sr ×2 at 0.0000 0.3255 0.0986
Y ×1 at 0.0000 0.0000 0.9549
Tl ×1 at 0.5000 0.5000 0.6354
Sn ×2 at 0.5000 0.1270 0.4421
O ×2 at 0.0000 0.1208 0.3904
O ×2 at 0.5000 0.1170 0.9315
O ×2 at 0.5000 0.2937 0.4150
O ×1 at 0.0000 0.5000 0.3533
Volume 208.0 Å³ per formula unit, formation energy -29.29 eV per formula unit

### SrSnV4O12
Space group P1 (No. 1), 18 atoms in the conventional cell
Cell: a = 5.882 Å, b = 5.972 Å, c = 7.514 Å, α = 88.64 °, β = 88.50 °, γ = 69.94 °
Sr ×1 at 0.0135 0.0559 0.5022
V ×1 at 0.5350 0.0388 0.7743
V ×1 at 0.5555 0.0427 0.2669
V ×1 at 0.0406 0.5306 0.7685
V ×1 at 0.0337 0.5354 0.2768
Sn ×1 at 0.5359 0.5981 0.0045
O ×1 at 0.1901 0.7151 0.2828
O ×1 at 0.1882 0.7155 0.7290
O ×1 at 0.7202 0.1894 0.7770
O ×1 at 0.7319 0.1991 0.2224
O ×1 at 0.2387 0.2285 0.6990
O ×1 at 0.2399 0.2229 0.2709
O ×1 at 0.7078 0.7084 0.7681
O ×1 at 0.7219 0.7227 0.2014
O ×1 at 0.5953 0.9893 0.4877
O ×1 at 0.4519 0.0124 0.9908
O ×1 at 0.9471 0.5139 0.4888
O ×1 at 0.0527 0.4813 0.9889
Volume 247.8 Å³ per formula unit, formation energy -42.46 eV per formula unit

### SrSnVWO6
Space group F-43m (No. 216), 40 atoms in the conventional cell
Cell: a = 7.851 Å
Sr ×4 at 0.0000 0.0000 0.5000
V ×4 at 0.2500 0.7500 0.2500
Sn ×4 at 0.0000 0.0000 0.0000
W ×4 at 0.7500 0.7500 0.2500
O ×24 at 0.0033 0.2500 0.2500
Volume 121.0 Å³ per formula unit, formation energy -23.48 eV per formula unit
Same arrangement of atoms: NaZrSnNbO6, SrCaMnWO6, KLaTiNbO6, SrCrInNbO6

---

## Relaxed crystal structures (±0.7 kcal/mol per atom)

SrZrSnVO6
Space group F-43m (No. 216), 40 atoms in the conventional cell
Cell: a = 7.952 Å
Sr ×4 at 0.2500 0.7500 0.7500
Zr ×4 at 0.5000 0.0000 0.0000
V ×4 at 0.0000 0.0000 0.0000
Sn ×4 at 0.7500 0.7500 0.7500
O ×24 at 0.7593 0.5000 0.5000
Volume 125.7 Å³ per formula unit, formation energy -636 kcal/mol

SrZnSnWO6
Space group F-43m (No. 216), 40 atoms in the conventional cell
Cell: a = 7.915 Å
Sr ×4 at 0.5000 0.5000 0.0000
Zn ×4 at 0.7500 0.7500 0.2500
Sn ×4 at 0.5000 0.0000 0.0000
W ×4 at 0.7500 0.7500 0.7500
O ×24 at 0.5092 0.7500 0.7500
Volume 124.0 Å³ per formula unit, formation energy -506 kcal/mol

SrZr2SnO6
Space group Amm2 (No. 38), 20 atoms in the conventional cell
Cell: a = 4.117 Å, b = 8.178 Å, c = 8.304 Å
Sr ×2 at 0.0000 0.5000 0.0201
Zr ×4 at 0.5000 0.7526 0.7610
Sn ×2 at 0.0000 0.5000 0.5608
O ×4 at 0.0000 0.7113 0.7320
O ×4 at 0.5000 0.7009 0.9949
O ×2 at 0.5000 0.5000 0.2564
O ×2 at 0.5000 0.5000 0.6870
Volume 139.8 Å³ per formula unit, formation energy -736 kcal/mol

SnTa4O12
Space group C2 (No. 5), 34 atoms in the conventional cell
Cell: a = 17.694 Å, b = 4.961 Å, c = 5.464 Å, β = 98.26 °
Ta ×4 at 0.3257 0.7404 0.1105
Ta ×4 at 0.3273 0.2382 0.6089
Sn ×2 at 0.5000 0.4799 0.0000
O ×4 at 0.4276 0.6200 0.1989
O ×4 at 0.2162 0.9137 0.0811
O ×4 at 0.3446 0.9216 0.8334
O ×4 at 0.2161 0.0652 0.5796
O ×4 at 0.3488 0.0528 0.3362
O ×4 at 0.4274 0.3430 0.7317
Volume 237.3 Å³ per formula unit, formation energy -1076 kcal/mol